## Crystal structures (computed, ±0.05 eV/atom)

### LiNiPO4
Space group Pbcn (No. 60), 28 atoms in the conventional cell
Cell: a = 4.227 Å, b = 13.951 Å, c = 4.699 Å
Li ×4 at 0.0000 0.7486 0.7500
Ni ×4 at 0.5000 0.9357 0.7500
P ×4 at 0.0000 0.8902 0.2500
O ×8 at 0.1870 0.8297 0.4676
O ×8 at 0.2582 0.5484 0.5887
Volume 69.3 Å³ per formula unit, formation energy -2.235 eV/atom

---

### SmAu2Zn
Space group Fm-3m (No. 225), 16 atoms in the conventional cell
Cell: a = 6.819 Å
Sm ×4 at 0.5000 0.5000 0.5000
Zn ×4 at 0.0000 0.0000 0.0000
Au ×8 at 0.7500 0.2500 0.7500
Volume 79.3 Å³ per formula unit, formation energy -0.571 eV/atom

* * *

## Crystal structure (±0.7 kcal/mol per atom)

Cd2Ga2Se5
Space group P2_1 (No. 4), 18 atoms in the conventional cell
Cell: a = 6.998 Å, b = 6.538 Å, c = 10.548 Å, β = 109.23 °
Cd ×2 at 0.1574 0.5095 0.6227
Cd ×2 at 0.9334 0.4903 0.1753
Ga ×2 at 0.3480 0.5073 0.0078
Ga ×2 at 0.5257 0.4995 0.3990
Se ×2 at 0.1423 0.1032 0.6021
Se ×2 at 0.7094 0.1555 0.7961
Se ×2 at 0.3569 0.1366 0.0325
Se ×2 at 0.9523 0.0925 0.1711
Se ×2 at 0.4919 0.1305 0.3917
Volume 227.9 Å³ per formula unit, formation energy -159 kcal/mol